Crystal structure (calculated, machine-learned potential, ±3 kJ/mol per atom)

### Cu4PtO5
Space group P2/m (No. 10), 20 atoms in the conventional cell
Cell: a = 5.970 Å, b = 2.884 Å, c = 12.946 Å, β = 96.13 °
Cu ×2 at 0.2996 0.5000 0.7017; neighbours 4 O at 1.93 Å
Cu ×2 at 0.9009 0.5000 0.0980; neighbours 4 O at 1.93 Å
Cu ×1 at 0.5000 0.5000 0.5000; neighbours 4 O at 1.93 Å
Cu ×1 at 0.0000 0.0000 0.5000; neighbours 4 O at 1.94 Å
Cu ×2 at 0.4035 0.0000 0.0960; neighbours 4 O at 1.93–1.95 Å
Pt ×2 at 0.7990 0.0000 0.7015; neighbours 4 O at 2.02 Å
O ×2 at 0.1048 0.0000 0.6473; neighbours 3 Cu at 1.94 Å, 1 Pt at 2.02 Å
O ×2 at 0.4942 0.0000 0.7557; neighbours 3 Cu at 1.93–1.95 Å, 1 Pt at 2.02 Å
O ×2 at 0.2980 0.0000 0.4532; neighbours 3 Cu at 1.93 Å, 1 Pt at 2.03 Å
O ×2 at 0.1048 0.0000 0.1442; neighbours 3 Cu at 1.94 Å, 1 Pt at 2.02 Å
O ×2 at 0.2993 0.0000 0.9496; neighbours 4 Cu at 1.93 Å
Volume 110.8 Å³ per formula unit, formation energy -709 kJ/mol

Crystal structures (±5 kJ/mol per atom)

### S
Space group Pbcn (No. 60), 80 atoms in the conventional cell
Cell: a = 18.685 Å, b = 12.923 Å, c = 8.253 Å
S ×8; neighbours 2 S at 2.05–2.10 Å
S ×8; neighbours 2 S at 2.06 Å
S ×8; neighbours 2 S at 2.06 Å
S ×8; neighbours 2 S at 2.06 Å
S ×8; neighbours 2 S at 2.06 Å
S ×8; neighbours 2 S at 2.05–2.07 Å
S ×8; neighbours 2 S at 2.06 Å
S ×8; neighbours 2 S at 2.07 Å
S ×8; neighbours 2 S at 2.06 Å
S ×8; neighbours 2 S at 2.06 Å
Volume 24.9 Å³ per formula unit, formation energy 1 kJ/mol

### MgMn6O8F4
Space group Pm (No. 6), 19 atoms in the conventional cell
Cell: a = 7.702 Å, b = 2.860 Å, c = 10.636 Å, β = 107.84 °
Mg ×1; neighbours 4 O at 2.00–2.04 Å, 2 F at 2.05 Å
Mn ×1; neighbours 3 O at 1.89–1.96 Å, 2 F at 1.96 Å
Mn ×1; neighbours 4 F at 2.00–2.22 Å, 2 O at 2.00–2.40 Å
Mn ×1; neighbours 5 O at 1.88–2.30 Å, 1 F at 2.29 Å
Mn ×1; neighbours 3 O at 1.87–1.99 Å, 2 F at 1.97 Å
Mn ×1; neighbours 4 O at 1.88–1.90 Å, 1 F at 2.13 Å
Mn ×1; neighbours 5 O at 1.84–1.92 Å, 1 F at 2.14 Å
O ×1; neighbours 3 Mn at 1.89–2.40 Å, 1 Mg at 2.01 Å
O ×1; neighbours 3 Mn at 1.88–1.96 Å
O ×1; neighbours 2 Mn at 1.98 Å, 2 Mg at 2.04 Å
O ×1; neighbours 3 Mn at 1.92–1.99 Å
O ×1; neighbours 3 Mn at 1.87–2.00 Å
O ×1; neighbours 3 Mn at 1.90–2.30 Å, 1 Mg at 2.00 Å
O ×1; neighbours 3 Mn at 1.84–1.88 Å
O ×1; neighbours 2 Mn at 1.85 Å
F ×1; neighbours 3 Mn at 2.00–2.13 Å
F ×1; neighbours 3 Mn at 1.97–2.29 Å
F ×1; neighbours 2 Mg at 2.05 Å, 2 Mn at 2.22 Å
F ×1; neighbours 3 Mn at 1.96–2.14 Å
Volume 223.0 Å³ per formula unit, formation energy -4090 kJ/mol

### Cd2AsO4F
Space group C2/c (No. 15), 64 atoms in the conventional cell
Cell: a = 14.167 Å, b = 6.838 Å, c = 10.677 Å, β = 120.41 °
Cd ×8; neighbours 4 O at 2.20–2.34 Å, 1 F at 2.24 Å
Cd ×8; neighbours 4 O at 2.20–2.30 Å, 2 F at 2.27–2.43 Å
As ×8; neighbours 4 O at 1.68 Å
O ×8; neighbours 1 As at 1.68 Å, 2 Cd at 2.22–2.30 Å
O ×8; neighbours 1 As at 1.68 Å, 2 Cd at 2.23–2.25 Å
O ×8; neighbours 1 As at 1.68 Å, 2 Cd at 2.20–2.34 Å
O ×8; neighbours 1 As at 1.68 Å, 2 Cd at 2.20–2.23 Å
F ×8; neighbours 3 Cd at 2.24–2.43 Å
Volume 111.5 Å³ per formula unit, formation energy -1351 kJ/mol

### K4Nb6O17
Space group Pnma (No. 62), 108 atoms in the conventional cell
Cell: a = 32.804 Å, b = 7.803 Å, c = 6.458 Å
K ×4; neighbours 10 O at 2.73–3.30 Å
K ×4; neighbours 10 O at 2.84–3.43 Å
K ×4; neighbours 6 O at 2.58–3.29 Å
K ×4; neighbours 9 O at 2.66–3.15 Å
Nb ×4; neighbours 6 O at 1.81–2.30 Å
Nb ×4; neighbours 6 O at 1.76–2.42 Å
Nb ×8; neighbours 6 O at 1.84–2.18 Å
Nb ×8; neighbours 6 O at 1.77–2.29 Å
O ×4; neighbours 1 Nb at 1.76 Å, 2 K at 2.66–2.69 Å
O ×8; neighbours 2 Nb at 1.96 Å, 2 K at 2.64–3.12 Å
O ×8; neighbours 3 Nb at 1.94–2.29 Å, 1 K at 2.71 Å
O ×8; neighbours 2 Nb at 1.84–2.12 Å, 3 K at 3.06–3.17 Å
O ×4; neighbours 2 Nb at 1.91 Å, 3 K at 3.15–3.30 Å
O ×8; neighbours 2 Nb at 1.93–2.00 Å, 2 K at 2.84–2.86 Å
O ×8; neighbours 1 Nb at 1.77 Å, 4 K at 2.73–3.16 Å
O ×4; neighbours 3 Nb at 2.05–2.11 Å, 1 K at 3.43 Å
O ×4; neighbours 2 Nb at 1.94 Å, 2 K at 2.89–3.14 Å
O ×4; neighbours 2 Nb at 1.81–2.03 Å, 1 K at 3.20 Å
O ×4; neighbours 4 Nb at 2.04–2.42 Å, 1 K at 3.43 Å
O ×4; neighbours 2 Nb at 1.91–1.97 Å, 1 K at 2.58 Å
Volume 413.3 Å³ per formula unit, formation energy -7230 kJ/mol

### SrZn2N2
Space group C2/m (No. 12), 30 atoms in the conventional cell
Cell: a = 6.304 Å, b = 10.302 Å, c = 6.261 Å, β = 90.35 °
Sr ×4; neighbours 6 N at 2.69–2.79 Å
Sr ×2; neighbours 6 N at 2.60–2.87 Å
Zn ×8; neighbours 4 N at 2.06–2.16 Å
Zn ×4; neighbours 4 N at 2.02–2.31 Å
N ×8; neighbours 4 Zn at 2.02–2.16 Å, 3 Sr at 2.69–2.87 Å
N ×4; neighbours 4 Zn at 2.13–2.31 Å, 3 Sr at 2.60–2.70 Å
Volume 67.8 Å³ per formula unit, formation energy -187 kJ/mol

### TiRhGa
Space group F-43m (No. 216), 12 atoms in the conventional cell
Cell: a = 5.867 Å
Ti ×4; neighbours 4 Ga at 2.54 Å, 6 Rh at 2.93 Å
Ga ×4; neighbours 4 Ti at 2.54 Å, 4 Rh at 2.54 Å
Rh ×4; neighbours 4 Ga at 2.54 Å, 6 Ti at 2.93 Å
Volume 50.5 Å³ per formula unit, formation energy -34 kJ/mol
Same arrangement of atoms: ReInGe, ZrNiSn, TaRuAs, MnAuSb

### KNa2NbF6
Space group P-1 (No. 2), 10 atoms in the conventional cell
Cell: a = 5.739 Å, b = 6.012 Å, c = 6.530 Å, α = 90.71 °, β = 114.10 °, γ = 118.04 °
K ×1; neighbours 6 F at 2.54–2.68 Å
Na ×2; neighbours 6 F at 2.25–2.85 Å
Nb ×1; neighbours 6 F at 2.05–2.13 Å
F ×2; neighbours 1 Nb at 2.05 Å, 2 Na at 2.35–2.85 Å, 1 K at 2.64 Å
F ×2; neighbours 1 Nb at 2.13 Å, 2 Na at 2.29–2.30 Å, 1 K at 2.54 Å
F ×2; neighbours 1 Nb at 2.06 Å, 2 Na at 2.25–2.37 Å, 1 K at 2.68 Å
Volume 175.6 Å³ per formula unit, formation energy -2793 kJ/mol

### CaSm4Tm4O12
Space group P1 (No. 1), 21 atoms in the conventional cell
Cell: a = 5.872 Å, b = 5.962 Å, c = 9.166 Å, α = 83.56 °, β = 80.38 °, γ = 81.93 °
Ca ×1; neighbours 6 O at 2.26–2.77 Å
Sm ×1; neighbours 7 O at 2.32–2.94 Å
Sm ×1; neighbours 7 O at 2.30–3.09 Å
Sm ×1; neighbours 6 O at 2.28–2.45 Å
Sm ×1; neighbours 6 O at 2.33–2.65 Å
Tm ×1; neighbours 5 O at 2.13–2.25 Å
Tm ×1; neighbours 7 O at 2.25–3.11 Å
Tm ×1; neighbours 6 O at 2.24–2.34 Å
Tm ×1; neighbours 6 O at 2.18–2.45 Å
O ×1; neighbours 2 Tm at 2.24–2.33 Å, 2 Sm at 2.30–2.33 Å, 1 Ca at 2.42 Å
O ×1; neighbours 2 Tm at 2.29–2.38 Å, 2 Sm at 2.39 Å, 1 Ca at 2.77 Å
O ×1; neighbours 2 Tm at 2.16–2.27 Å, 1 Ca at 2.35 Å, 2 Sm at 2.40–2.94 Å
O ×1; neighbours 2 Tm at 2.26 Å, 3 Sm at 2.37–3.09 Å
O ×1; neighbours 1 Tm at 2.24 Å, 1 Ca at 2.26 Å, 2 Sm at 2.28–2.37 Å
O ×1; neighbours 2 Tm at 2.18–2.28 Å, 2 Sm at 2.39–2.42 Å
O ×1; neighbours 2 Tm at 2.21–2.35 Å, 2 Sm at 2.37 Å, 1 Ca at 2.67 Å
O ×1; neighbours 3 Tm at 2.13–3.11 Å, 2 Sm at 2.34 Å
O ×1; neighbours 3 Sm at 2.37–2.45 Å, 2 Tm at 2.40–2.45 Å
O ×1; neighbours 2 Tm at 2.25–2.34 Å, 1 Ca at 2.43 Å, 2 Sm at 2.47–2.65 Å
O ×1; neighbours 2 Tm at 2.25–2.38 Å, 2 Sm at 2.36–2.40 Å
O ×1; neighbours 2 Tm at 2.16–2.24 Å, 2 Sm at 2.30–2.32 Å
Volume 312.0 Å³ per formula unit, formation energy -7125 kJ/mol